# Mixtures of solids and their lowest-energy products at 0 K (computed)

5 CuF2 + 5 SnF2 → 3 Cu + Sn3F8 + 2 CuSnF6   -249 ± 60 kJ/mol
2 P2Se5 + 10 Cu → CuP2 + Cu3Se2 + 2 Cu3PSe4   -532 ± 90 kJ/mol
GaF3 + Ir: no products of lower energy found
SnS2 + 2 Cd → Sn + 2 CdS   -160 ± 16 kJ/mol
PF5 + NaF → NaPF6   -94 ± 6 kJ/mol
UF6 + 2 Er → U + 2 ErF3   -1179 ± 17 kJ/mol
RuS2 + 4 Li → Ru + 2 Li2S   -692 ± 20 kJ/mol
Ir2S3 + 2 La → 2 Ir + La2S3   -983 ± 20 kJ/mol
4 Na2S + 4 SnS2 → Na4Sn3S8 + Na4SnS4   -253 ± 50 kJ/mol
AcN + Mn3N2: no products of lower energy found